## Crystal structures (calculated, ±0.05 eV per atom)

ScRu4B4
Space group I4_1/acd (No. 142), 72 atoms in the conventional cell, origin choice 2
Cell: a = 7.318 Å, c = 14.906 Å
Sc ×8 at 0.5000 0.7500 0.1250; neighbours 12 Ru at 2.82–3.17 Å, 8 B at 2.88–2.97 Å
B ×32 at 0.3311 0.8858 0.9562; neighbours 1 B at 1.77 Å, 5 Ru at 2.10–2.26 Å, 2 Sc at 2.88–2.97 Å
Ru ×32 at 0.3850 0.0961 0.0635; neighbours 5 B at 2.10–2.26 Å, 6 Ru at 2.70–3.01 Å, 3 Sc at 2.82–3.17 Å
Volume 99.8 Å³ per formula unit, formation energy -3.94 eV per formula unit

---

SmRu4B4
Space group I4_1/acd (No. 142), 72 atoms in the conventional cell, origin choice 2
Cell: a = 7.449 Å, c = 15.046 Å
Sm ×8 at 0.0000 0.2500 0.1250; neighbours 12 Ru at 2.92–3.20 Å, 12 B at 2.96–3.19 Å
B ×32 at 0.8330 0.3922 0.9565; neighbours 1 B at 1.80 Å, 5 Ru at 2.13–2.28 Å, 3 Sm at 2.96–3.19 Å
Ru ×32 at 0.8845 0.6026 0.0634; neighbours 5 B at 2.13–2.28 Å, 6 Ru at 2.71–3.11 Å, 3 Sm at 2.92–3.20 Å
Volume 104.4 Å³ per formula unit, formation energy -4.04 eV per formula unit

---

SmRu3B2
Space group P6/mmm (No. 191), 6 atoms in the conventional cell
Cell: a = 5.499 Å, c = 3.006 Å
Sm ×1 at 0.0000 0.0000 0.0000; neighbours 2 Sm at 3.01 Å, 12 Ru at 3.13 Å, 6 B at 3.17 Å
B ×2 at 0.3333 0.6667 0.0000; neighbours 6 Ru at 2.19 Å, 3 Sm at 3.17 Å
Ru ×3 at 0.5000 0.0000 0.5000; neighbours 4 B at 2.19 Å, 6 Ru at 2.75–3.01 Å, 4 Sm at 3.13 Å
Volume 78.7 Å³ per formula unit, formation energy -2.53 eV per formula unit

---

Sr2Ru7B8
Space group P4_2/m (No. 84), 34 atoms in the conventional cell
Cell: a = 6.425 Å, c = 10.125 Å
Sr ×4 at 0.2318 0.3907 0.0000; neighbours 12 Ru at 3.11–4.06 Å, 10 B at 3.12–3.35 Å, 2 Sr at 3.29–3.72 Å
B ×4 at 0.0000 0.5000 0.5882; neighbours 3 B at 1.78 Å, 4 Ru at 2.14–2.17 Å, 2 Sr at 3.17 Å
B ×8 at 0.3990 0.7759 0.1695; neighbours 1 B at 1.78 Å, 5 Ru at 2.06–2.35 Å, 3 Sr at 3.12–3.35 Å
B ×4 at 0.0000 0.0000 0.3413; neighbours 1 B at 1.85 Å, 6 Ru at 2.19–2.23 Å, 2 Sr at 3.33 Å
Ru ×8 at 0.7059 0.8950 0.7556; neighbours 6 B at 2.13–2.35 Å, 6 Ru at 2.83–2.97 Å, 3 Sr at 3.11–3.43 Å
Ru ×4 at 0.9073 0.7887 0.5000; neighbours 6 B at 2.14–2.26 Å, 5 Ru at 2.83–2.97 Å, 4 Sr at 3.11–4.06 Å
Ru ×2 at 0.5000 0.5000 0.2500; neighbours 4 B at 2.06 Å, 4 Ru at 2.86 Å, 4 Sr at 3.14 Å
Volume 209.0 Å³ per formula unit, formation energy -5.54 eV per formula unit